# Crystal structure (computed, ±0.03 eV/atom)

### NaCr2S4
Space group P-1 (No. 2), 7 atoms in the conventional cell
Cell: a = 3.454 Å, b = 5.766 Å, c = 7.339 Å, α = 70.12 °, β = 76.87 °, γ = 87.97 °
Na ×1 at 0.5000 0.5000 0.0000; neighbours 6 S at 2.81–2.90 Å
Cr ×2 at 0.7272 0.7722 0.4910; neighbours 6 S at 2.33–2.42 Å
S ×2 at 0.3223 0.0051 0.2892; neighbours 3 Cr at 2.33–2.38 Å, 1 Na at 2.90 Å
S ×2 at 0.8479 0.4907 0.3130; neighbours 3 Cr at 2.38–2.42 Å, 2 Na at 2.81 Å
Volume 133.7 Å³ per formula unit, formation energy -0.938 eV/atom